Crystal structure (calculated, ±4 kJ/mol per atom)

CeU2O6
Space group I4/mmm (No. 139), 18 atoms in the conventional cell
Cell: a = 3.830 Å, c = 16.270 Å
Ce ×2 at 0.5000 0.5000 0.5000; neighbours 8 O at 2.37 Å
U ×4 at 0.5000 0.5000 0.8343; neighbours 8 O at 2.32–2.36 Å
O ×8 at 0.0000 0.5000 0.9143; neighbours 2 U at 2.32 Å, 2 Ce at 2.37 Å
O ×4 at 0.5000 0.0000 0.7500; neighbours 4 U at 2.36 Å
Volume 119.3 Å³ per formula unit, formation energy -3302 kJ/mol

* * *

Crystal structures (±0.07 eV/atom)

Ce3UAl8
Space group R3m (No. 160), 36 atoms in the conventional cell
Cell: a = 5.604 Å, c = 27.462 Å
Ce ×3 at 0.6667 0.3333 0.9583
Ce ×3 at 0.3333 0.6667 0.6683
Ce ×3 at 0.6667 0.3333 0.8320
U ×3 at 0.3333 0.6667 0.7914
Al ×9 at 0.8333 0.1667 0.7300
Al ×9 at 0.1674 0.8326 0.8949
Al ×3 at 0.0000 0.0000 0.8123
Al ×3 at 0.3333 0.6667 0.9790
Volume 249.0 Å³ per formula unit, formation energy -0.490 eV/atom
Same arrangement of atoms: Hf3TiV8, Ca3GdAl8, Zr3TiZn8, Zr3Fe8Si

CeU3Al8
Space group R3m (No. 160), 36 atoms in the conventional cell
Cell: a = 5.515 Å, c = 26.966 Å
Ce ×3 at 0.3333 0.6667 0.5416
U ×3 at 0.0000 0.0000 0.3760
U ×3 at 0.6667 0.3333 0.3350
U ×3 at 0.0000 0.0000 0.4971
Al ×9 at 0.8332 0.1668 0.6051
Al ×9 at 0.5006 0.4994 0.4367
Al ×3 at 0.6667 0.3333 0.5206
Al ×3 at 0.3333 0.6667 0.3542
Volume 236.7 Å³ per formula unit, formation energy -0.366 eV/atom
Same arrangement of atoms: LaTh3Ru8, TbDy3Fe8, La3ScAl8, Sr3CaAl8

* * *

Lowest-energy products of mixtures of solids, 0 K

UCl6 + 2 Lu ⟶ U + 2 LuCl3   -195 ± 4 kcal/mol
CsCl + Au: no products of lower energy found
Tl2S + ZnS: no products of lower energy found
Pm2S3 + Pt: no products of lower energy found
3 NbF5 + 5 Ce ⟶ 3 Nb + 5 CeF3   -732 ± 10 kcal/mol
MgBr2 + SiBr4: no products of lower energy found

* * *

UCl6 + CuCl2: no products of lower energy found
Cr2S3 + Fe: no products of lower energy found
Tb2O3 + Sm: no products of lower energy found
FeBr2 + HgBr2: no products of lower energy found
Sc2Te3 + CrTe3: no products of lower energy found
TaF5 + CaF2 -> CaTaF7   -14 ± 1.5 kcal/mol
LaI3 + Ga: no products of lower energy found
Zn3N2 + 2 Gd -> 3 Zn + 2 GdN   -156 ± 14 kcal/mol

* * *

UClO5 polymorphs (±1.1 kcal/mol)

1) P2_1, 122.3 Å³ per formula unit, energy above the lowest 45.4 kcal/mol; a = 9.215 Å, b = 5.894 Å, c = 18.243 Å, β = 99.1 °
   U: 6 to 7 O at 1.80–2.71 Å, 1 Cl at 2.95–3.71 Å
   Cl: 1 O at 1.56–1.59 Å, 1 U at 2.95–3.71 Å
   O: 0 to 2 U at 1.80–2.71 Å, 0 to 1 Cl at 1.56–1.59 Å, 0 to 1 O at 1.20 Å

2) P-1, 117.9 Å³ per formula unit, energy above the lowest 6.8 kcal/mol; a = 5.826 Å, b = 8.504 Å, c = 19.244 Å, α = 87.2 °, β = 85.6 °, γ = 83.2 °
   U: 6 to 7 O at 1.80–2.74 Å, 0 to 2 Cl at 3.68–3.72 Å
   Cl: 2 O at 1.46–1.49 Å, 0 to 1 U at 3.68–3.72 Å
   O: 0 to 3 U at 1.80–2.74 Å, 0 to 1 Cl at 1.46–1.49 Å

3) P-1, 114.6 Å³ per formula unit, energy above the lowest 0.0 kcal/mol; a = 6.653 Å, b = 7.628 Å, c = 18.923 Å, α = 92.5 °, β = 90.0 °, γ = 107.0 °
   U: 7 O at 1.78–2.70 Å, 0 to 1 Cl at 3.56–3.63 Å
   Cl: 2 O at 1.46–1.50 Å, 0 to 1 U at 3.56–3.63 Å
   O: 0 to 3 U at 1.78–2.70 Å, 0 to 1 Cl at 1.46–1.50 Å

4) P2_1/c, 113.5 Å³ per formula unit, energy above the lowest 19.3 kcal/mol; a = 8.214 Å, b = 4.769 Å, c = 11.680 Å, β = 97.1 °
   U: 7 O at 1.76–3.19 Å, 2 Cl at 2.87–3.41 Å
   Cl: 1 O at 1.66 Å, 2 U at 2.87–3.41 Å
   O: 0 to 1 O at 1.32 Å, 1 to 3 U at 1.76–3.19 Å, 0 to 1 Cl at 1.66 Å

* * *

Lowest-energy products of mixtures of solids, 0 K

UCl6 + CrCl3: no products of lower energy found

CoO + SrO: no products of lower energy found

ScBr3 + HBr: no products of lower energy found

CoF3 + CrF3: no products of lower energy found

AsF3 + Pd: no products of lower energy found

BaCl2 + AgCl: no products of lower energy found

TiSe2 + ThSe2: no products of lower energy found

TbN + Tm = Tb + TmN
Formation energies (kJ/mol): TbN −353; Tm 0; Tb 0; TmN −379.
ΔE = 1×(0) + 1×(−379) − 1×(−353) − 1×(0) = −26 ± 20 kJ/mol